# Relaxed crystal structures (computed, from a machine-learned potential, ±5 kJ/mol per atom)

Pr4Ir
Space group Fd-3m (No. 227), 40 atoms in the conventional cell, origin choice 2
Cell: a = 11.040 Å
Pr ×32 at 0.7632 0.7632 0.7632; neighbours 1 Ir at 2.64 Å, 12 Pr at 3.49–4.31 Å
Ir ×8 at 0.8750 0.8750 0.3750; neighbours 4 Pr at 2.64 Å
Volume 168.2 Å³ per formula unit, formation energy 75 kJ/mol
Same arrangement of atoms: Sc4Ni, Er4Rh, BeAg4, Pr4Rh

---

K2ThP3Se9
Space group P-1 (No. 2), 60 atoms in the conventional cell
Cell: a = 10.194 Å, b = 10.427 Å, c = 16.479 Å, α = 90.44 °, β = 107.82 °, γ = 91.54 °
K ×2 at 0.7969 0.8306 0.1501; neighbours 9 Se at 3.26–3.91 Å
K ×2 at 0.9464 0.7351 0.4531; neighbours 9 Se at 3.45–4.20 Å
K ×2 at 0.5303 0.2569 0.5329; neighbours 9 Se at 3.34–4.12 Å
K ×2 at 0.7347 0.3063 0.8595; neighbours 9 Se at 3.34–4.17 Å
Th ×2 at 0.7267 0.2802 0.1695; neighbours 9 Se at 2.96–3.22 Å
Th ×2 at 0.3086 0.2217 0.2236; neighbours 9 Se at 2.99–3.20 Å
P ×2 at 0.0384 0.5031 0.2824; neighbours 3 Se at 2.14–2.23 Å, 1 P at 2.22 Å
P ×2 at 0.7240 0.0851 0.3516; neighbours 3 Se at 2.12–2.24 Å, 1 P at 2.22 Å
P ×2 at 0.2257 0.4328 0.3782; neighbours 3 Se at 2.12–2.20 Å, 1 P at 2.22 Å
P ×2 at 0.5714 0.5760 0.9912; neighbours 3 Se at 2.16–2.21 Å, 1 P at 2.20 Å
P ×2 at 0.0107 0.0720 0.0533; neighbours 3 Se at 2.17–2.19 Å, 1 P at 2.26 Å
P ×2 at 0.5530 0.9556 0.2763; neighbours 3 Se at 2.13–2.25 Å, 1 P at 2.22 Å
Se ×2 at 0.7748 0.5140 0.0655; neighbours 1 P at 2.18 Å, 1 Th at 3.10 Å, 2 K at 3.55–3.92 Å
Se ×2 at 0.4961 0.0553 0.1501; neighbours 1 P at 2.25 Å, 2 Th at 3.11–3.22 Å, 1 K at 3.91 Å
Se ×2 at 0.4686 0.4354 0.1485; neighbours 1 P at 2.21 Å, 2 Th at 3.06–3.20 Å, 1 K at 3.42 Å
Se ×2 at 0.0305 0.3750 0.1718; neighbours 1 P at 2.23 Å, 2 Th at 3.18–3.21 Å, 1 K at 4.17 Å
Se ×2 at 0.7950 0.1177 0.0341; neighbours 1 P at 2.19 Å, 1 Th at 3.05 Å, 2 K at 3.40–3.56 Å
Se ×2 at 0.8780 0.0792 0.2836; neighbours 1 P at 2.19 Å, 1 Th at 2.96 Å, 1 K at 3.31 Å
Se ×2 at 0.2122 0.2239 0.3778; neighbours 1 P at 2.18 Å, 1 Th at 2.99 Å, 2 K at 3.47–3.65 Å
Se ×2 at 0.6128 0.2697 0.3276; neighbours 1 P at 2.24 Å, 2 Th at 3.07–3.16 Å, 1 K at 3.73 Å
Se ×2 at 0.5087 0.2431 0.9835; neighbours 1 P at 2.16 Å, 1 Th at 3.20 Å, 2 K at 3.29–3.57 Å
Se ×2 at 0.8563 0.4514 0.3194; neighbours 1 P at 2.18 Å, 1 Th at 2.97 Å, 2 K at 3.60–4.20 Å
Se ×2 at 0.1189 0.9873 0.1747; neighbours 1 P at 2.17 Å, 1 Th at 3.02 Å, 2 K at 3.54–3.56 Å
Se ×2 at 0.1406 0.2287 0.0321; neighbours 1 P at 2.17 Å, 1 Th at 3.10 Å, 1 K at 3.31 Å
Se ×2 at 0.3935 0.9916 0.3362; neighbours 1 P at 2.18 Å, 1 Th at 3.02 Å, 2 K at 3.34–4.12 Å
Se ×2 at 0.0759 0.7048 0.2733; neighbours 1 P at 2.14 Å, 3 K at 3.26–3.61 Å
Se ×2 at 0.7911 0.0353 0.4821; neighbours 1 P at 2.12 Å, 3 K at 3.45–3.84 Å
Se ×2 at 0.6144 0.7615 0.2802; neighbours 1 P at 2.13 Å, 4 K at 3.31–3.80 Å
Se ×2 at 0.2497 0.5195 0.4992; neighbours 1 P at 2.12 Å, 4 K at 3.35–3.93 Å
Se ×2 at 0.3768 0.4844 0.3125; neighbours 1 P at 2.20 Å, 1 Th at 3.06 Å, 2 K at 3.51–3.60 Å
Volume 416.7 Å³ per formula unit, formation energy -1262 kJ/mol

---

Tl2Ba2Zn3Mn4O12
Space group P1 (No. 1), 23 atoms in the conventional cell
Cell: a = 3.669 Å, b = 3.675 Å, c = 23.424 Å, α = 94.41 °, β = 93.55 °, γ = 90.01 °
Ba ×1 at 0.8667 0.8313 0.6703; neighbours 7 O at 2.61–2.90 Å
Ba ×1 at 0.1303 0.1675 0.3325; neighbours 7 O at 2.63–3.13 Å
Mn ×1 at 0.4665 0.4554 0.9236; neighbours 4 O at 2.01–2.12 Å
Mn ×1 at 0.5900 0.6247 0.2321; neighbours 5 O at 1.84–2.21 Å
Mn ×1 at 0.4074 0.3784 0.7664; neighbours 5 O at 1.84–2.09 Å
Mn ×1 at 0.5284 0.5319 0.0775; neighbours 4 O at 1.95–2.01 Å
Tl ×1 at 0.2800 0.2718 0.5505; neighbours 6 O at 2.38–3.10 Å
Tl ×1 at 0.7338 0.7234 0.4521; neighbours 5 O at 2.38–2.84 Å
Zn ×1 at 0.9332 0.9153 0.8416; neighbours 4 O at 1.99–2.14 Å
Zn ×1 at 0.0604 0.0619 0.1574; neighbours 5 O at 1.96–2.32 Å
Zn ×1 at 0.9983 0.9940 0.0025; neighbours 4 O at 1.99–2.06 Å
O ×1 at 0.0892 0.6649 0.2297; neighbours 2 Mn at 1.84 Å, 1 Zn at 2.32 Å, 2 Ba at 2.92–3.13 Å
O ×1 at 0.9848 0.4779 0.9693; neighbours 2 Zn at 1.99 Å, 2 Mn at 2.12 Å
O ×1 at 0.6946 0.7733 0.5534; neighbours 5 Tl at 2.38–2.83 Å, 1 Ba at 2.77 Å
O ×1 at 0.5144 0.0156 0.0431; neighbours 2 Mn at 2.00 Å, 2 Zn at 2.06 Å
O ×1 at 0.3212 0.2195 0.4464; neighbours 5 Tl at 2.38–2.84 Å, 1 Ba at 2.71 Å
O ×1 at 0.4142 0.8780 0.7656; neighbours 2 Mn at 1.84 Å, 2 Ba at 2.86–2.90 Å
O ×1 at 0.9264 0.3991 0.8086; neighbours 2 Zn at 1.99 Å, 2 Mn at 2.07–2.09 Å
O ×1 at 0.6219 0.6587 0.3136; neighbours 1 Mn at 1.90 Å, 4 Ba at 2.63 Å
O ×1 at 0.5717 0.1255 0.1856; neighbours 2 Zn at 1.96 Å, 2 Mn at 2.06–2.21 Å
O ×1 at 0.4537 0.9383 0.8886; neighbours 2 Mn at 2.01 Å, 2 Zn at 2.13 Å
O ×1 at 0.0398 0.5559 0.1062; neighbours 2 Mn at 1.95 Å, 2 Zn at 2.13–2.25 Å
O ×1 at 0.3731 0.3378 0.6834; neighbours 1 Mn at 1.93 Å, 4 Ba at 2.61 Å, 1 Tl at 3.10 Å
Volume 314.3 Å³ per formula unit, formation energy -3992 kJ/mol

---

Al2TiBr8
Space group C2/c (No. 15), 44 atoms in the conventional cell
Cell: a = 18.042 Å, b = 7.939 Å, c = 12.386 Å, β = 131.26 °
Ti ×4 at 0.0000 0.0090 0.2500; neighbours 6 Br at 2.70–2.71 Å
Al ×8 at 0.0895 0.2542 0.0332; neighbours 4 Br at 2.25–2.33 Å
Br ×8 at 0.1681 0.4865 0.0509; neighbours 1 Al at 2.25 Å
Br ×8 at 0.1594 0.0081 0.0328; neighbours 1 Al at 2.33 Å, 1 Ti at 2.70 Å
Br ×8 at 0.0896 0.2566 0.2214; neighbours 1 Al at 2.33 Å, 1 Ti at 2.71 Å
Br ×8 at 0.9296 0.2369 0.8127; neighbours 1 Al at 2.33 Å, 1 Ti at 2.71 Å
Volume 333.4 Å³ per formula unit, formation energy -1401 kJ/mol

---

Ba3Br2O2
Space group Pnma (No. 62), 28 atoms in the conventional cell
Cell: a = 19.367 Å, b = 6.250 Å, c = 7.379 Å
Ba ×4 at 0.5223 0.2500 0.6541; neighbours 4 O at 2.58 Å, 4 Br at 3.49–3.79 Å
Ba ×4 at 0.6053 0.2500 0.1859; neighbours 2 O at 2.38 Å, 4 Br at 3.32–3.77 Å
Ba ×4 at 0.6578 0.7500 0.5580; neighbours 2 O at 2.39 Å, 4 Br at 3.31–3.69 Å
Br ×4 at 0.5605 0.7500 0.9265; neighbours 7 Ba at 3.31–3.79 Å
Br ×4 at 0.7045 0.2500 0.7926; neighbours 5 Ba at 3.31–3.69 Å
O ×8 at 0.5800 0.5002 0.4206; neighbours 4 Ba at 2.38–2.58 Å
Volume 223.3 Å³ per formula unit, formation energy -1836 kJ/mol

---

Mg2Cd
Space group R32 (No. 155), 18 atoms in the conventional cell
Cell: a = 5.419 Å, c = 15.188 Å
Mg ×9 at 0.6677 0.0000 0.0000; neighbours 4 Cd at 3.08–3.14 Å, 8 Mg at 3.11–3.13 Å
Mg ×3 at 0.3333 0.6667 0.1667; neighbours 6 Mg at 3.11 Å, 6 Cd at 3.13 Å
Cd ×6 at 0.0000 0.0000 0.1646; neighbours 9 Mg at 3.08–3.14 Å, 3 Cd at 3.13 Å
Volume 64.4 Å³ per formula unit, formation energy -12 kJ/mol
Same arrangement of atoms: LiMg2, Mg2Ti, Mg2Sn

---

SrNdCrO4
Space group I4mm (No. 107), 14 atoms in the conventional cell
Cell: a = 3.826 Å, c = 12.211 Å
Sr ×2 at 0.0000 0.0000 0.3573; neighbours 9 O at 2.38–2.73 Å
Nd ×2 at 0.5000 0.5000 0.1397; neighbours 9 O at 2.30–2.72 Å
Cr ×2 at 0.5000 0.5000 0.4974; neighbours 6 O at 1.92–2.07 Å
O ×4 at 0.0000 0.5000 0.0074; neighbours 2 Cr at 1.92 Å, 2 Nd at 2.50 Å, 2 Sr at 2.65 Å
O ×2 at 0.0000 0.0000 0.1628; neighbours 1 Cr at 2.02 Å, 1 Sr at 2.38 Å, 4 Nd at 2.72 Å
O ×2 at 0.5000 0.5000 0.3280; neighbours 1 Cr at 2.07 Å, 1 Nd at 2.30 Å, 4 Sr at 2.73 Å
Volume 89.4 Å³ per formula unit, formation energy -2124 kJ/mol
Same arrangement of atoms: CaNdAlO4, CaGdAlO4, BaLaFeO4, SrNdMnO4

---

LaTcN3
Space group R-3c (No. 167), 30 atoms in the conventional cell
Cell: a = 5.568 Å, c = 13.504 Å
La ×6 at 0.6667 0.3333 0.0833; neighbours 12 N at 2.55–3.02 Å
Tc ×6 at 0.0000 0.0000 0.0000; neighbours 6 N at 1.98 Å
N ×18 at 0.7918 0.1251 0.9167; neighbours 2 Tc at 1.98 Å, 4 La at 2.55–3.02 Å
Volume 60.4 Å³ per formula unit, formation energy -271 kJ/mol
Same arrangement of atoms: BaPrO3, KCoCl3, NdAlO3, BaTbO3